Relaxed crystal structures (computed, ±5 kJ/mol per atom)

### RbEuS2
Space group R-3m (No. 166), 12 atoms in the conventional cell
Cell: a = 4.108 Å, c = 22.711 Å
Rb ×3 at 0.0000 0.0000 0.0000; neighbours 6 S at 3.31 Å
Eu ×3 at 0.6667 0.3333 0.8333; neighbours 6 S at 2.80 Å
S ×6 at 0.0000 0.0000 0.7680; neighbours 3 Eu at 2.80 Å, 3 Rb at 3.31 Å
Volume 110.6 Å³ per formula unit, formation energy -731 kJ/mol

### C2HF6NO4S2
Space group Pccn (No. 56), 64 atoms in the conventional cell
Cell: a = 5.296 Å, b = 16.033 Å, c = 9.299 Å
H ×4 at 0.7500 0.7500 0.8836; neighbours 1 N at 1.02 Å
C ×8 at 0.7276 0.5890 0.0813; neighbours 3 F at 1.32 Å, 1 S at 1.84 Å
S ×8 at 0.9346 0.6810 0.0715; neighbours 2 O at 1.41 Å, 1 N at 1.64 Å, 1 C at 1.84 Å
N ×4 at 0.7500 0.7500 0.9936; neighbours 1 H at 1.02 Å, 2 S at 1.64 Å
O ×8 at 0.9812 0.7060 0.2152; neighbours 1 S at 1.42 Å
O ×8 at 0.1272 0.6607 0.9723; neighbours 1 S at 1.41 Å
F ×8 at 0.5337 0.6042 0.1662; neighbours 1 C at 1.32 Å
F ×8 at 0.6473 0.5696 0.9510; neighbours 1 C at 1.32 Å
F ×8 at 0.8615 0.5266 0.1345; neighbours 1 C at 1.32 Å
Volume 197.4 Å³ per formula unit, formation energy -1926 kJ/mol

### Sr2CoSeO2
Space group P4/mmm (No. 123), 6 atoms in the conventional cell
Cell: a = 3.966 Å, c = 6.819 Å
Sr ×2 at 0.5000 0.5000 0.7419; neighbours 4 O at 2.58 Å, 4 Se at 3.31 Å
Co ×1 at 0.0000 0.0000 0.5000; neighbours 4 O at 1.98 Å
Se ×1 at 0.0000 0.0000 0.0000; neighbours 8 Sr at 3.31 Å
O ×2 at 0.0000 0.5000 0.5000; neighbours 2 Co at 1.98 Å, 4 Sr at 2.58 Å
Volume 107.3 Å³ per formula unit, formation energy -1273 kJ/mol

### CuAu2Al
Space group Fm-3m (No. 225), 16 atoms in the conventional cell
Cell: a = 6.187 Å
Al ×4 at 0.5000 0.0000 0.5000; neighbours 8 Au at 2.68 Å, 6 Cu at 3.09 Å
Cu ×4 at 0.5000 0.5000 0.5000; neighbours 8 Au at 2.68 Å, 6 Al at 3.09 Å
Au ×8 at 0.7500 0.2500 0.7500; neighbours 4 Cu at 2.68 Å, 4 Al at 2.68 Å, 6 Au at 3.09 Å
Volume 59.2 Å³ per formula unit, formation energy -108 kJ/mol

### CuCr2N4O8
Space group P1 (No. 1), 15 atoms in the conventional cell
Cell: a = 5.694 Å, b = 6.328 Å, c = 7.396 Å, α = 105.46 °, β = 109.23 °, γ = 100.73 °
Cr ×1 at 0.6065 0.2628 0.2856; neighbours 4 O at 1.58–1.94 Å
Cr ×1 at 0.3797 0.7125 0.6522; neighbours 3 O at 1.59–1.67 Å, 1 N at 2.03 Å
Cu ×1 at 0.9325 0.0386 0.0173; neighbours 4 O at 1.89–2.05 Å, 1 N at 2.49 Å
N ×1 at 0.9812 0.4244 0.9847; neighbours 1 N at 1.10 Å, 1 Cu at 2.49 Å
N ×1 at 0.9513 0.5903 0.9836; neighbours 1 N at 1.10 Å
N ×1 at 0.2502 0.0784 0.4231; neighbours 1 O at 1.29 Å
N ×1 at 0.0988 0.8506 0.6960; neighbours 1 O at 1.19 Å, 1 Cr at 2.03 Å
O ×1 at 0.5619 0.4329 0.1634; neighbours 1 Cr at 1.58 Å
O ×1 at 0.3604 0.5416 0.7742; neighbours 1 Cr at 1.59 Å
O ×1 at 0.7541 0.0847 0.1954; neighbours 1 Cr at 1.66 Å, 1 Cu at 1.91 Å
O ×1 at 0.1747 0.9642 0.8728; neighbours 1 N at 1.19 Å, 1 Cu at 2.05 Å
O ×1 at 0.2657 0.0957 0.2573; neighbours 1 N at 1.29 Å, 1 Cr at 1.94 Å, 1 Cu at 2.02 Å
O ×1 at 0.6511 0.9355 0.7598; neighbours 1 Cr at 1.67 Å, 1 Cu at 1.89 Å
O ×1 at 0.7639 0.4025 0.5246; neighbours 1 Cr at 1.59 Å
O ×1 at 0.2680 0.5854 0.4099; neighbours 1 Cr at 1.60 Å
Volume 231.2 Å³ per formula unit, formation energy -737 kJ/mol

### Ce3Pd20Si6
Space group Fm-3m (No. 225), 116 atoms in the conventional cell
Cell: a = 12.211 Å
Ce ×4 at 0.0000 0.0000 0.0000; neighbours 12 Pd at 3.00 Å, 6 Si at 3.27 Å
Ce ×8 at 0.2500 0.2500 0.7500; neighbours 16 Pd at 2.85–3.33 Å
Si ×24 at 0.0000 0.5000 0.2323; neighbours 8 Pd at 2.41–2.45 Å, 1 Ce at 3.27 Å
Pd ×32 at 0.8847 0.3847 0.1153; neighbours 3 Si at 2.45 Å, 9 Pd at 2.82–3.02 Å, 1 Ce at 2.85 Å
Pd ×48 at 0.1735 0.1735 0.0000; neighbours 2 Si at 2.41 Å, 9 Pd at 2.64–3.02 Å, 3 Ce at 3.00–3.33 Å
Volume 455.2 Å³ per formula unit, formation energy -2369 kJ/mol

### K4ThC8O20
Space group P-1 (No. 2), 66 atoms in the conventional cell
Cell: a = 8.988 Å, b = 10.692 Å, c = 12.308 Å, α = 113.29 °, β = 102.42 °, γ = 99.57 °
K ×2 at 0.7428 0.2832 0.1920; neighbours 8 O at 2.67–3.25 Å
K ×2 at 0.1115 0.5936 0.2754; neighbours 9 O at 2.71–3.45 Å
K ×2 at 0.3632 0.8822 0.5684; neighbours 7 O at 2.60–3.36 Å
K ×2 at 0.3258 0.3678 0.8489; neighbours 7 O at 2.71–3.18 Å
Th ×2 at 0.7780 0.7769 0.7178; neighbours 10 O at 2.41–2.59 Å
C ×2 at 0.9282 0.0282 0.0102; neighbours 2 O at 1.24 Å, 1 C at 1.54 Å
C ×2 at 0.5496 0.4514 0.5110; neighbours 2 O at 1.25 Å, 1 C at 1.54 Å
C ×2 at 0.9252 0.0781 0.7094; neighbours 2 O at 1.24–1.27 Å, 1 C at 1.56 Å
C ×2 at 0.7443 0.0638 0.6838; neighbours 2 O at 1.24–1.27 Å, 1 C at 1.56 Å
C ×2 at 0.9999 0.6622 0.5447; neighbours 2 O at 1.23–1.27 Å, 1 C at 1.54 Å
C ×2 at 0.8482 0.6399 0.4441; neighbours 2 O at 1.24–1.27 Å, 1 C at 1.54 Å
C ×2 at 0.7349 0.6092 0.8914; neighbours 2 O at 1.23–1.27 Å, 1 C at 1.55 Å
C ×2 at 0.5850 0.6631 0.8802; neighbours 2 O at 1.24–1.27 Å, 1 C at 1.55 Å
O ×2 at 0.8056 0.9759 0.9178; neighbours 1 C at 1.25 Å, 1 Th at 2.46 Å
O ×2 at 0.0554 0.8790 0.8840; neighbours 1 C at 1.24 Å, 1 Th at 2.59 Å, 1 K at 2.77 Å
O ×2 at 0.6686 0.5087 0.6060; neighbours 1 C at 1.25 Å, 1 Th at 2.54 Å, 1 K at 2.82 Å
O ×2 at 0.4967 0.6762 0.5676; neighbours 1 C at 1.25 Å, 1 Th at 2.55 Å, 1 K at 2.68 Å
O ×2 at 0.9615 0.9682 0.7085; neighbours 1 C at 1.27 Å, 1 Th at 2.46 Å
O ×2 at 0.6642 0.9555 0.6862; neighbours 1 C at 1.27 Å, 1 Th at 2.43 Å, 1 K at 2.60 Å
O ×2 at 0.0158 0.1894 0.7267; neighbours 1 C at 1.24 Å, 2 K at 2.76–2.80 Å
O ×2 at 0.6876 0.1510 0.6594; neighbours 1 C at 1.24 Å, 3 K at 2.61–3.36 Å
O ×2 at 0.9796 0.6748 0.6474; neighbours 1 C at 1.27 Å, 1 Th at 2.41 Å, 2 K at 2.67–3.39 Å
O ×2 at 0.7498 0.6988 0.4893; neighbours 1 C at 1.27 Å, 1 Th at 2.54 Å
O ×2 at 0.1285 0.6709 0.5236; neighbours 1 C at 1.23 Å, 3 K at 2.61–3.25 Å
O ×2 at 0.8329 0.5710 0.3324; neighbours 1 C at 1.24 Å, 3 K at 2.73 Å
O ×2 at 0.8378 0.6593 0.8515; neighbours 1 C at 1.27 Å, 1 Th at 2.46 Å, 1 K at 2.71 Å
O ×2 at 0.5686 0.7248 0.8111; neighbours 1 C at 1.27 Å, 1 Th at 2.50 Å, 1 K at 2.78 Å
O ×2 at 0.7441 0.5231 0.9342; neighbours 1 C at 1.23 Å, 2 K at 2.72–3.05 Å
O ×2 at 0.4923 0.6418 0.9368; neighbours 1 C at 1.24 Å, 3 K at 2.71–2.84 Å
O ×2 at 0.8787 0.3126 0.9955; neighbours 2 K at 3.03–3.45 Å
O ×2 at 0.3774 0.0725 0.8268; neighbours 1 O at 1.20 Å, 2 K at 2.98–3.18 Å
O ×2 at 0.6430 0.8247 0.3792; neighbours 2 K at 2.86–2.95 Å
O ×2 at 0.4348 0.0342 0.9018; neighbours 1 O at 1.20 Å, 1 K at 3.12 Å
Volume 509.3 Å³ per formula unit, formation energy -4635 kJ/mol

### Li3W2P3O12
Space group P2_1/c (No. 14), 80 atoms in the conventional cell
Cell: a = 8.679 Å, b = 8.771 Å, c = 14.954 Å, β = 125.01 °
Li ×4 at 0.8933 0.9008 0.8104; neighbours 4 O at 1.90–2.14 Å
Li ×4 at 0.8002 0.3049 0.7363; neighbours 4 O at 1.95–2.12 Å
Li ×4 at 0.5182 0.2275 0.3221; neighbours 4 O at 1.94–2.01 Å
P ×4 at 0.0540 0.7502 0.0119; neighbours 4 O at 1.51–1.54 Å
P ×4 at 0.7547 0.6103 0.6515; neighbours 4 O at 1.50–1.56 Å
P ×4 at 0.4537 0.9004 0.3504; neighbours 4 O at 1.49–1.55 Å
W ×4 at 0.1358 0.4623 0.8872; neighbours 6 O at 2.04–2.16 Å
W ×4 at 0.6378 0.5449 0.3880; neighbours 6 O at 2.06–2.16 Å
O ×4 at 0.1002 0.1331 0.0610; neighbours 1 P at 1.53 Å, 1 Li at 1.91 Å, 1 W at 2.09 Å
O ×4 at 0.7119 0.1245 0.6400; neighbours 1 P at 1.54 Å, 1 Li at 1.97 Å, 1 W at 2.13 Å
O ×4 at 0.9601 0.3051 0.8953; neighbours 1 P at 1.54 Å, 1 Li at 1.95 Å, 1 W at 2.11 Å
O ×4 at 0.3892 0.4174 0.3215; neighbours 1 P at 1.54 Å, 1 Li at 2.00 Å, 1 W at 2.11 Å
O ×4 at 0.0321 0.6250 0.9364; neighbours 1 P at 1.51 Å, 1 W at 2.04 Å
O ×4 at 0.8299 0.7729 0.6910; neighbours 1 P at 1.54 Å, 1 Li at 1.90 Å, 1 W at 2.15 Å
O ×4 at 0.6679 0.5942 0.5317; neighbours 1 P at 1.50 Å, 1 W at 2.06 Å
O ×4 at 0.3897 0.0256 0.2624; neighbours 1 P at 1.55 Å, 2 Li at 2.01–2.14 Å, 1 W at 2.13 Å
O ×4 at 0.4728 0.7464 0.3070; neighbours 1 P at 1.55 Å, 2 Li at 1.98–2.12 Å, 1 W at 2.16 Å
O ×4 at 0.2479 0.8255 0.0657; neighbours 1 P at 1.54 Å, 1 Li at 1.94 Å, 1 W at 2.09 Å
O ×4 at 0.6339 0.9510 0.4525; neighbours 1 P at 1.49 Å, 1 W at 2.06 Å
O ×4 at 0.9136 0.4890 0.7160; neighbours 1 P at 1.56 Å, 2 Li at 2.00–2.08 Å, 1 W at 2.16 Å
Volume 233.1 Å³ per formula unit, formation energy -4329 kJ/mol